Crystal structures (calculated, ±5 kJ/mol per atom)

BaHBrO
Space group Pnma (No. 62), 16 atoms in the conventional cell
Cell: a = 7.519 Å, b = 4.355 Å, c = 10.299 Å
Ba ×4 at 0.1967 0.2500 0.9053; neighbours 3 O at 2.59–2.61 Å, 5 Br at 3.44 Å
H ×4 at 0.2577 0.2500 0.5958; neighbours 1 O at 0.96 Å
Br ×4 at 0.0332 0.7500 0.6758; neighbours 5 Ba at 3.44 Å
O ×4 at 0.3599 0.2500 0.5397; neighbours 1 H at 0.96 Å, 3 Ba at 2.59–2.61 Å
Volume 84.3 Å³ per formula unit, formation energy -877 kJ/mol

BaHBr2O6
Space group C2/c (No. 15), 40 atoms in the conventional cell
Cell: a = 12.269 Å, b = 8.019 Å, c = 8.575 Å, β = 129.29 °
Ba ×4 at 0.5000 0.1511 0.2500; neighbours 10 O at 2.77–2.99 Å, 1 H at 3.01 Å
H ×4 at 0.5000 0.7755 0.2500; neighbours 1 Ba at 3.01 Å
Br ×8 at 0.6915 0.5210 0.1930; neighbours 3 O at 1.64 Å
O ×8 at 0.8985 0.8464 0.4012; neighbours 1 Br at 1.64 Å, 1 Ba at 2.78 Å
O ×8 at 0.1908 0.0974 0.0130; neighbours 1 Br at 1.66 Å, 2 Ba at 2.82–2.99 Å
O ×8 at 0.6424 0.9608 0.1404; neighbours 1 Br at 1.66 Å, 2 Ba at 2.77–2.89 Å
Volume 163.2 Å³ per formula unit, formation energy -485 kJ/mol

Ba10N5IBr4
Space group R-3m (No. 166), 60 atoms in the conventional cell
Cell: a = 4.130 Å, c = 118.072 Å
Ba ×6 at 0.0000 0.0000 0.2448; neighbours 3 N at 2.79 Å, 3 Br at 3.41 Å
Ba ×6 at 0.3333 0.6667 0.3106; neighbours 3 N at 2.79 Å, 3 I at 3.59 Å
Ba ×6 at 0.0000 0.0000 0.0473; neighbours 3 N at 2.79 Å, 3 Br at 3.41 Å
Ba ×6 at 0.3333 0.6667 0.1131; neighbours 3 N at 2.79 Å, 3 Br at 3.41 Å
Ba ×6 at 0.6667 0.3333 0.1790; neighbours 3 N at 2.79 Å, 3 Br at 3.41 Å
I ×3 at 0.0000 0.0000 0.0000; neighbours 6 Ba at 3.59 Å
Br ×6 at 0.3333 0.6667 0.0679; neighbours 6 Ba at 3.41 Å
Br ×6 at 0.6667 0.3333 0.1337; neighbours 6 Ba at 3.41 Å
N ×6 at 0.6667 0.3333 0.2325; neighbours 6 Ba at 2.79 Å
N ×6 at 0.0000 0.0000 0.2983; neighbours 6 Ba at 2.79 Å
N ×3 at 0.3333 0.6667 0.1667; neighbours 6 Ba at 2.79 Å
Volume 581.4 Å³ per formula unit, formation energy -2691 kJ/mol
Same arrangement of atoms: Ba10N5Br4Cl

Ba10N5IBr4
Space group P-1 (No. 2), 20 atoms in the conventional cell
Cell: a = 7.157 Å, b = 8.236 Å, c = 10.935 Å, α = 73.49 °, β = 70.90 °, γ = 81.70 °
Ba ×2 at 0.2502 0.3181 0.7319; neighbours 3 N at 2.74–2.82 Å, 2 Br at 3.45 Å, 1 I at 3.50 Å
Ba ×2 at 0.6384 0.3164 0.9357; neighbours 3 N at 2.75–2.82 Å, 2 Br at 3.43 Å, 1 I at 3.49 Å
Ba ×2 at 0.4461 0.3107 0.3381; neighbours 3 N at 2.79–2.81 Å, 3 Br at 3.41 Å
Ba ×2 at 0.8469 0.3125 0.5391; neighbours 3 N at 2.76–2.82 Å, 3 Br at 3.42 Å
Ba ×2 at 0.0457 0.3197 0.1396; neighbours 3 N at 2.77–2.82 Å, 2 Br at 3.45 Å, 1 I at 3.50 Å
I ×1 at 0.0000 0.0000 0.0000; neighbours 6 Ba at 3.49 Å
Br ×2 at 0.3997 0.0003 0.2007; neighbours 6 Ba at 3.41–3.46 Å
Br ×2 at 0.8004 0.0006 0.4004; neighbours 6 Ba at 3.42–3.45 Å
N ×2 at 0.8983 0.5003 0.6977; neighbours 6 Ba at 2.76–2.82 Å
N ×2 at 0.3010 0.5025 0.8981; neighbours 6 Ba at 2.75–2.82 Å
N ×1 at 0.5000 0.5000 0.5000; neighbours 6 Ba at 2.74–2.82 Å
Volume 583.0 Å³ per formula unit, formation energy -2683 kJ/mol

Ba2InBrO3
Space group P4/nmm (No. 129), 14 atoms in the conventional cell, origin choice 2
Cell: a = 4.225 Å, c = 15.377 Å
Ba ×2 at 0.2500 0.2500 0.6590; neighbours 4 O at 2.71 Å, 5 Br at 3.26–3.59 Å
Ba ×2 at 0.7500 0.7500 0.0926; neighbours 9 O at 2.54–3.00 Å
In ×2 at 0.2500 0.2500 0.2073; neighbours 5 O at 2.07–2.14 Å, 1 Br at 3.35 Å
Br ×2 at 0.7500 0.7500 0.5747; neighbours 5 Ba at 3.26–3.59 Å, 1 In at 3.35 Å
O ×4 at 0.2500 0.7500 0.7696; neighbours 2 In at 2.14 Å, 4 Ba at 2.71–2.99 Å
O ×2 at 0.7500 0.7500 0.9276; neighbours 1 In at 2.07 Å, 5 Ba at 2.54–3.00 Å
Volume 137.2 Å³ per formula unit, formation energy -1742 kJ/mol
Same arrangement of atoms: Ca2FeClO3, Ba2InClO3, Sr2MnClO3

Ba3La2Br12
Space group P4/mbm (No. 127), 34 atoms in the conventional cell
Cell: a = 11.972 Å, c = 7.507 Å
Ba ×2 at 0.0000 0.0000 0.0000; neighbours 8 Br at 3.29 Å
Ba ×4 at 0.6809 0.1809 0.5000; neighbours 12 Br at 3.49–3.75 Å
La ×4 at 0.3658 0.1342 0.0000; neighbours 9 Br at 2.94–3.78 Å
Br ×4 at 0.5000 0.0000 0.2678; neighbours 2 La at 3.03 Å, 2 Ba at 3.52 Å
Br ×16 at 0.2041 0.0658 0.2734; neighbours 1 La at 2.94 Å, 3 Ba at 3.29–3.68 Å
Br ×4 at 0.6788 0.1788 0.0000; neighbours 3 La at 3.17–3.78 Å, 2 Ba at 3.75 Å
Volume 538.0 Å³ per formula unit, formation energy -3935 kJ/mol
Same arrangement of atoms: Ba3La2Cl12

Ba3LaBr9
Space group Pc (No. 7), 52 atoms in the conventional cell
Cell: a = 7.826 Å, b = 7.436 Å, c = 30.619 Å, β = 91.20 °
Ba ×2 at 0.6970 0.4819 0.0641; neighbours 8 Br at 3.19–3.88 Å
Ba ×2 at 0.7080 0.5086 0.3077; neighbours 8 Br at 3.16–3.37 Å
Ba ×2 at 0.3041 0.4872 0.4296; neighbours 8 Br at 3.13–3.95 Å
Ba ×2 at 0.2850 0.4860 0.1914; neighbours 8 Br at 3.14–3.54 Å
Ba ×2 at 0.2192 0.0224 0.3076; neighbours 8 Br at 3.16–3.43 Å
Ba ×2 at 0.1966 0.0108 0.0681; neighbours 9 Br at 3.12–4.20 Å
La ×2 at 0.7979 0.0250 0.1932; neighbours 8 Br at 2.98–3.19 Å
La ×2 at 0.8101 0.0485 0.4335; neighbours 7 Br at 2.97–3.10 Å
Br ×2 at 0.9854 0.2951 0.1311; neighbours 1 La at 3.15 Å, 3 Ba at 3.28–3.33 Å
Br ×2 at 0.9866 0.3132 0.2480; neighbours 1 La at 3.08 Å, 3 Ba at 3.20–3.34 Å
Br ×2 at 0.9901 0.3085 0.3719; neighbours 1 La at 3.06 Å, 3 Ba at 3.28–3.43 Å
Br ×2 at 0.9030 0.1986 0.0062; neighbours 1 La at 2.97 Å, 2 Ba at 3.21–3.26 Å
Br ×2 at 0.8523 0.8386 0.1075; neighbours 1 La at 3.01 Å, 2 Ba at 3.19–3.24 Å
Br ×2 at 0.8329 0.9082 0.2932; neighbours 2 Ba at 3.16 Å, 1 La at 3.19 Å
Br ×2 at 0.6562 0.6564 0.2041; neighbours 1 La at 2.98 Å, 2 Ba at 3.19–3.37 Å
Br ×2 at 0.6480 0.7083 0.4008; neighbours 1 La at 2.99 Å, 2 Ba at 3.26–3.29 Å
Br ×2 at 0.5543 0.2235 0.4909; neighbours 1 La at 2.99 Å, 3 Ba at 3.31–4.09 Å
Br ×2 at 0.5151 0.1824 0.1322; neighbours 1 La at 3.10 Å, 3 Ba at 3.38–3.43 Å
Br ×2 at 0.5149 0.1976 0.2477; neighbours 1 La at 3.08 Å, 3 Ba at 3.25–3.30 Å
Br ×2 at 0.5256 0.1987 0.3716; neighbours 1 La at 3.10 Å, 3 Ba at 3.30–3.36 Å
Br ×2 at 0.4116 0.2681 0.0087; neighbours 3 Ba at 3.13–3.20 Å
Br ×2 at 0.3434 0.6385 0.0974; neighbours 3 Ba at 3.12–3.19 Å
Br ×2 at 0.3103 0.6008 0.3035; neighbours 4 Ba at 3.19–3.95 Å
Br ×2 at 0.1597 0.8984 0.2021; neighbours 1 La at 2.99 Å, 3 Ba at 3.24–4.20 Å
Br ×2 at 0.1283 0.8659 0.4029; neighbours 1 La at 3.00 Å, 2 Ba at 3.23 Å
Br ×2 at 0.0336 0.2801 0.4932; neighbours 1 La at 3.04 Å, 3 Ba at 3.29–3.88 Å
Volume 445.4 Å³ per formula unit, formation energy -3094 kJ/mol

BaLaBr5
Space group P2_12_12_1 (No. 19), 28 atoms in the conventional cell
Cell: a = 7.351 Å, b = 10.641 Å, c = 11.594 Å
Ba ×4 at 0.6823 0.3781 0.6722; neighbours 9 Br at 3.21–4.12 Å
La ×4 at 0.7635 0.9032 0.5307; neighbours 8 Br at 2.93–3.17 Å
Br ×4 at 0.4033 0.0148 0.5659; neighbours 1 La at 2.93 Å, 2 Ba at 3.40–3.43 Å
Br ×4 at 0.9448 0.1476 0.5625; neighbours 1 La at 2.95 Å, 2 Ba at 3.24–3.37 Å
Br ×4 at 0.5560 0.6805 0.6479; neighbours 2 La at 3.12 Å, 2 Ba at 3.36–3.44 Å
Br ×4 at 0.0531 0.7465 0.6430; neighbours 2 La at 3.00 Å, 1 Ba at 3.21 Å
Br ×4 at 0.7664 0.9405 0.7987; neighbours 2 La at 3.13–3.17 Å, 2 Ba at 3.38–4.12 Å
Volume 226.7 Å³ per formula unit, formation energy -1596 kJ/mol